Polymorphs of KVO3 (computed, ±3 kJ/mol)

a) Pm, 69.0 Å³ per formula unit, relative energy 18.3 kJ/mol
   K: 11 O at 2.69–3.28 Å
   V: 4 O at 1.65–1.83 Å
   O: 1 V at 1.65 Å, 4 K at 2.80–2.92 Å
   O: 2 V at 1.83 Å, 3 K at 2.69–3.28 Å
   O: 1 V at 1.65 Å, 4 K at 2.80–2.93 Å

b) Pbcm, 77.2 Å³ per formula unit, relative energy 0.0 kJ/mol
   K: 10 O at 2.71–3.44 Å
   V: 4 O at 1.64–1.81 Å
   O: 1 V at 1.64 Å, 4 K at 2.71–3.44 Å
   O: 1 V at 1.65 Å, 4 K at 2.74–3.08 Å
   O: 2 V at 1.81 Å, 2 K at 2.75 Å

---

Polymorphs of KW6O18 (±4 kcal/mol)

A) P-31m, 357.1 Å³ per formula unit, energy above the lowest 1.3 kcal/mol
   K: 12 O at 3.28 Å
   W: 6 O at 1.80–2.06 Å
   O: 2 W at 1.80–2.06 Å, 0 to 1 K at 3.28 Å
B) P1, 349.7 Å³ per formula unit, energy above the lowest 0.0 kcal/mol
   K: 14 O at 3.04–3.55 Å
   W: 6 O at 1.79–2.07 Å
   O: 2 W at 1.79–2.07 Å, 0 to 1 K at 3.04–3.55 Å

---

Polymorphs of KWH8N2F6 (±3 kcal/mol)

1) Fm-3m, 187.1 Å³ per formula unit, energy above the lowest 16.6 kcal/mol; a = 9.079 Å
   K: 6 F at 2.50 Å
   H: 1 N at 1.02 Å
   W: 6 F at 2.04 Å
   N: 4 H at 1.02 Å
   F: 1 W at 2.04 Å, 1 K at 2.50 Å
2) P2_1/c, 184.1 Å³ per formula unit, energy above the lowest 0.0 kcal/mol; a = 6.343 Å, b = 6.303 Å, c = 11.144 Å, β = 124.3 °
   K: 6 F at 2.57–2.61 Å
   H: 1 N at 1.02 Å
   W: 6 F at 2.06–2.08 Å
   N: 4 H at 1.02 Å
   F: 1 W at 2.06–2.08 Å, 1 K at 2.57–2.61 Å

---

Polymorphs of KWH8N2O3F3 (±7 meV/atom)

a) Pc, 178.6 Å³ per formula unit, relative energy 0 meV/atom; a = 6.225 Å, b = 6.317 Å, c = 11.002 Å, β = 124.3 °
   K: 3 F at 2.55–2.63 Å, 3 O at 2.69–2.80 Å, 1 N at 3.61 Å
   H: 1 N at 1.02–1.04 Å
   W: 3 O at 1.75–1.84 Å, 3 F at 1.97–2.16 Å
   N: 4 H at 1.02–1.04 Å, 0 to 1 K at 3.61 Å
   O: 1 W at 1.75–1.84 Å, 1 K at 2.69–2.80 Å
   F: 1 W at 1.97–2.16 Å, 1 K at 2.55–2.63 Å

b) Fmm2, 177.5 Å³ per formula unit, relative energy 13 meV/atom; a = 8.868 Å, b = 8.900 Å, c = 8.993 Å
   K: 3 F at 2.47–2.49 Å, 3 O at 2.65–2.67 Å
   H: 1 N at 1.02–1.04 Å
   W: 3 O at 1.75–1.83 Å, 3 F at 1.97–2.12 Å
   N: 4 H at 1.02–1.04 Å
   O: 1 W at 1.75–1.83 Å, 1 K at 2.65–2.67 Å
   F: 1 W at 1.97–2.12 Å, 1 K at 2.47–2.49 Å

---

Polymorphs of KY3F10 (±9 kJ/mol)

a) Fm-3m, 189.5 Å³ per formula unit, energy above the lowest 0.0 kJ/mol
   K: 16 F at 2.75–3.18 Å
   Y: 8 F at 2.19–2.34 Å
   F: 3 Y at 2.34 Å, 1 K at 2.75 Å
   F: 2 Y at 2.19 Å, 2 K at 3.18 Å

b) R3m, 216.8 Å³ per formula unit, energy above the lowest 286.0 kJ/mol
   K: 7 F at 2.70–2.90 Å
   Y: 7 F at 2.15–2.60 Å
   F: 2 Y at 2.21–2.22 Å, 1 K at 2.90 Å
   F: 3 Y at 2.60 Å, 1 K at 2.70 Å
   F: 2 Y at 2.15 Å

---

Polymorphs of KYP2O7 (±7 kJ/mol)

1) P2_1/c, 168.5 Å³ per formula unit, energy above the lowest 0.0 kJ/mol; a = 7.538 Å, b = 10.935 Å, c = 8.578 Å, β = 107.6 °
   K: 9 O at 2.74–3.55 Å
   Y: 6 O at 2.19–2.27 Å
   P: 4 O at 1.50–1.62 Å
   O: 1 to 2 P at 1.50–1.62 Å, 0 to 1 Y at 2.19–2.27 Å, 1 to 2 K at 2.74–3.55 Å

2) Cmcm, 158.4 Å³ per formula unit, energy above the lowest 3.5 kJ/mol; a = 5.716 Å, b = 9.138 Å, c = 12.132 Å
   K: 10 O at 2.96–3.19 Å
   Y: 6 O at 2.20–2.25 Å
   P: 4 O at 1.50–1.62 Å
   O: 1 to 2 P at 1.50–1.62 Å, 0 to 1 Y at 2.20–2.25 Å, 0 to 2 K at 2.96–3.19 Å